## Polymorphs of Li2BeH4 (computed, ±7 meV/atom)

1) P2_1/c, 57.8 Å³ per formula unit, relative energy 0 meV/atom; a = 6.931 Å, b = 8.165 Å, c = 8.192 Å, β = 93.5 °
   Li: 4 to 7 H at 1.82–2.35 Å
   Be: 4 H at 1.42 Å
   H: 1 Be at 1.42 Å, 2 to 3 Li at 1.82–2.35 Å
2) P1, 70.8 Å³ per formula unit, relative energy 264 meV/atom; a = 5.168 Å, b = 6.569 Å, c = 13.206 Å, α = 100.3 °, β = 92.9 °, γ = 104.6 °
   Li: 2 to 7 H at 1.76–2.40 Å
   Be: 1 to 3 H at 1.37–1.51 Å
   H: 1 to 4 Li at 1.76–2.40 Å, 0 to 2 Be at 1.37–1.51 Å
3) P1, 65.0 Å³ per formula unit, relative energy 230 meV/atom; a = 5.298 Å, b = 6.412 Å, c = 11.672 Å, α = 87.0 °, β = 82.6 °, γ = 82.8 °
   Li: 3 to 6 H at 1.76–2.42 Å
   Be: 1 to 3 H at 1.42–1.52 Å
   H: 1 to 5 Li at 1.76–2.42 Å, 0 to 2 Be at 1.42–1.52 Å
4) P1, 60.7 Å³ per formula unit, relative energy 213 meV/atom; a = 4.829 Å, b = 6.758 Å, c = 11.220 Å, α = 91.8 °, β = 95.0 °, γ = 92.6 °
   Li: 3 to 7 H at 1.74–2.42 Å
   Be: 1 to 4 H at 1.42–1.56 Å
   H: 1 to 4 Li at 1.74–2.42 Å, 0 to 2 Be at 1.42–1.56 Å

## Polymorphs of Li2BeSiO4

A) Pc, 69.5 Å³ per formula unit, energy above the lowest 0 meV/atom; a = 4.674 Å, b = 4.918 Å, c = 7.644 Å, β = 127.7 °
   Li (0.499, 0.324, 0.501): 4 O at 1.93–1.98 Å
   Li (0.751, 0.165, 0.253): 4 O at 1.92–1.98 Å
   Be (0.260, 0.179, 0.752): 4 O at 1.63–1.65 Å
   Si (0.012, 0.321, 0.003): 4 O at 1.62 Å
   O (0.328, 0.301, 0.973): 1 Si at 1.63 Å, 1 Be at 1.63 Å, 2 Li at 1.94–1.97 Å
   O (0.639, 0.801, 0.283): 1 Si at 1.62 Å, 1 Be at 1.64 Å, 2 Li at 1.92–1.93 Å
   O (0.951, 0.639, 0.033): 1 Si at 1.63 Å, 1 Be at 1.65 Å, 2 Li at 1.98 Å
   O (0.136, 0.143, 0.219): 1 Si at 1.63 Å, 1 Be at 1.65 Å, 2 Li at 1.96 Å
B) C222_1, 71.2 Å³ per formula unit, energy above the lowest 8 meV/atom; a = 6.820 Å, b = 6.881 Å, c = 6.069 Å
   Li (0.182, 0.000, 0.000): 4 O at 1.94 Å
   Li (0.000, 0.697, 0.750): 4 O at 1.91–2.04 Å
   Be (0.181, 0.000, 0.500): 4 O at 1.63–1.65 Å
   Si (0.000, 0.320, 0.750): 4 O at 1.62 Å
   O (0.030, 0.814, 0.467): 1 Si at 1.62 Å, 1 Be at 1.65 Å, 2 Li at 1.91–1.94 Å
   O (0.687, 0.034, 0.220): 1 Be at 1.63 Å, 1 Si at 1.63 Å, 2 Li at 1.94–2.04 Å

## Polymorphs of Li2BiBO4 (±1.2 kcal/mol)

a) Pnma, 81.2 Å³ per formula unit, relative energy 5.3 kcal/mol
   Li: 4 O at 1.89–2.05 Å
   Bi: 5 O at 2.14–2.72 Å
   B: 4 O at 1.45–1.55 Å
   O: 1 B at 1.45 Å, 2 Li at 1.89–1.94 Å, 1 Bi at 2.32 Å
   O: 1 B at 1.55 Å, 2 Li at 2.00 Å, 1 Bi at 2.14 Å
   O: 1 B at 1.54 Å, 2 Li at 2.05 Å, 2 Bi at 2.17–2.72 Å

b) Pnma, 83.4 Å³ per formula unit, relative energy 2.7 kcal/mol
   Li: 4 O at 1.90–2.00 Å
   Bi: 5 O at 2.18–2.92 Å
   B: 4 O at 1.46–1.54 Å
   O: 1 B at 1.46 Å, 2 Li at 1.90–1.96 Å, 1 Bi at 2.24 Å
   O: 1 B at 1.51 Å, 2 Li at 1.99 Å, 1 Bi at 2.19 Å
   O: 1 B at 1.54 Å, 2 Li at 2.00 Å, 2 Bi at 2.18–2.92 Å

c) P2_1/c, 94.6 Å³ per formula unit, relative energy 0.0 kcal/mol
   Li: 4 O at 1.89–2.17 Å
   Li: 4 O at 1.89–2.06 Å
   Bi: 5 O at 2.07–2.70 Å
   B: 3 O at 1.35–1.41 Å
   O: 1 B at 1.35 Å, 3 Li at 1.89–1.94 Å
   O: 1 B at 1.41 Å, 2 Li at 2.06–2.09 Å, 1 Bi at 2.21 Å
   O: 1 B at 1.38 Å, 1 Li at 1.93 Å, 2 Bi at 2.27–2.70 Å
   O: 2 Li at 2.04–2.17 Å, 2 Bi at 2.07–2.43 Å

## Polymorphs of Li2BiS2 (±7 meV/atom)

a) Immm, 105.6 Å³ per formula unit, energy above the lowest 0 meV/atom; a = 3.954 Å, b = 3.981 Å, c = 13.419 Å
   Li (0.000, 0.000, 0.259): 4 S at 2.34–2.48 Å
   Bi (0.000, 0.000, 0.000): 4 S at 2.81 Å
   S (0.500, 0.000, 0.352): 4 Li at 2.34–2.48 Å, 2 Bi at 2.81 Å

b) Imm2, 105.8 Å³ per formula unit, energy above the lowest 0 meV/atom; a = 3.939 Å, b = 13.432 Å, c = 4.001 Å
   Li (0.500, 0.743, 0.494): 4 S at 2.34–2.49 Å
   Bi (0.000, 0.500, 0.031): 4 S at 2.71–2.94 Å
   S (0.500, 0.851, 0.990): 4 Li at 2.34–2.49 Å, 2 Bi at 2.71–2.94 Å